Crystal structures (calculated, from a machine-learned potential, ±0.03 eV/atom)

Na3Co4O8
Space group C2/m (No. 12), 30 atoms in the conventional cell
Cell: a = 11.044 Å, b = 5.677 Å, c = 4.905 Å, β = 107.27 °
Na ×4; neighbours 6 O at 2.29–2.37 Å
Na ×2; neighbours 6 O at 2.31–2.33 Å
Co ×4; neighbours 6 O at 1.89–1.92 Å
Co ×4; neighbours 6 O at 1.90–1.92 Å
O ×4; neighbours 3 Co at 1.89 Å, 2 Na at 2.29 Å
O ×8; neighbours 3 Co at 1.90 Å, 2 Na at 2.33 Å
O ×4; neighbours 3 Co at 1.92 Å, 3 Na at 2.31–2.37 Å
Volume 146.8 Å³ per formula unit, formation energy -1.514 eV/atom

NaCo2O3
Space group Cc (No. 9), 24 atoms in the conventional cell
Cell: a = 10.205 Å, b = 5.820 Å, c = 5.099 Å, β = 90.65 °
Na ×4; neighbours 5 O at 2.28–2.73 Å
Co ×4; neighbours 4 O at 1.93–1.97 Å
Co ×4; neighbours 4 O at 1.80–1.92 Å
O ×4; neighbours 2 Co at 1.80–1.93 Å, 3 Na at 2.29–2.73 Å
O ×4; neighbours 3 Co at 1.85–1.97 Å, 1 Na at 2.28 Å
O ×4; neighbours 3 Co at 1.89–1.95 Å, 1 Na at 2.33 Å
Volume 75.7 Å³ per formula unit, formation energy -1.354 eV/atom

---

Crystal structures (±3 kJ/mol per atom)

Na3Co4O8
Space group Pmmn (No. 59), 30 atoms in the conventional cell, origin choice 2
Cell: a = 2.843 Å, b = 10.763 Å, c = 9.694 Å
Na ×2 at 0.7500 0.2500 0.6456
Na ×2 at 0.7500 0.2500 0.3042
Na ×2 at 0.7500 0.7500 0.9944
Co ×4 at 0.7500 0.4971 0.1259
Co ×4 at 0.7500 0.5051 0.6238
O ×4 at 0.7500 0.5854 0.2931
O ×4 at 0.7500 0.5982 0.7932
O ×4 at 0.7500 0.4070 0.4624
O ×4 at 0.7500 0.4110 0.9550
Volume 148.3 Å³ per formula unit, formation energy -2201 kJ/mol

NaCo3O6
Space group P1 (No. 1), 10 atoms in the conventional cell
Cell: a = 4.914 Å, b = 4.915 Å, c = 5.355 Å, α = 117.11 °, β = 90.13 °, γ = 119.96 °
Na ×1 at 0.1866 0.3548 0.5601
Co ×1 at 0.9772 0.9357 0.9322
Co ×1 at 0.4553 0.8899 0.3645
Co ×1 at 0.6570 0.2958 0.9717
O ×1 at 0.7390 0.0988 0.1738
O ×1 at 0.6415 0.4447 0.7187
O ×1 at 0.0559 0.7752 0.1741
O ×1 at 0.8207 0.0587 0.7178
O ×1 at 0.3793 0.4155 0.1734
O ×1 at 0.2559 0.8786 0.7187
Volume 95.2 Å³ per formula unit, formation energy -1073 kJ/mol

Na8CoO6
Space group P6_3cm (No. 185), 30 atoms in the conventional cell
Cell: a = 6.268 Å, c = 12.544 Å
Na ×6 at 0.7046 0.7046 0.2695
Na ×6 at 0.6094 0.6094 0.6242
Na ×4 at 0.6667 0.3333 0.9112
Co ×2 at 0.0000 0.0000 0.4973
O ×6 at 0.7265 0.7265 0.4523
O ×4 at 0.6667 0.3333 0.7216
O ×2 at 0.0000 0.0000 0.6447
Volume 213.4 Å³ per formula unit, formation energy -2100 kJ/mol
Same arrangement of atoms: Na8NbO6, Rb8SnO6, Na8NiO6, Li8SiO6

Na6CoO4
Space group P6_3mc (No. 186), 22 atoms in the conventional cell
Cell: a = 7.533 Å, c = 5.813 Å
Na ×6 at 0.2846 0.1423 0.4636
Na ×6 at 0.5371 0.4629 0.1327
Co ×2 at 0.6667 0.3333 0.7415
O ×2 at 0.6667 0.3333 0.4029
O ×6 at 0.3774 0.1887 0.8543
Volume 142.9 Å³ per formula unit, formation energy -1516 kJ/mol
Same arrangement of atoms: Rb6HgSe4, K6HgSe4, Na6CoS4, K6HgS4